Relaxed crystal structure (calculated, from a machine-learned potential, ±0.7 kcal/mol per atom)

### MgZn2Co2O6
Space group R-3 (No. 148), 33 atoms in the conventional cell
Cell: a = 5.000 Å, c = 14.429 Å
Mg ×3 at 0.0000 0.0000 0.0000; neighbours 6 O at 2.03 Å
Zn ×6 at 0.3333 0.6667 0.0584; neighbours 3 O at 1.91 Å
Co ×6 at 0.0000 0.0000 0.1720; neighbours 6 O at 1.90–1.95 Å
O ×18 at 0.7078 0.0350 0.0904; neighbours 2 Co at 1.90–1.95 Å, 1 Zn at 1.91 Å, 1 Mg at 2.03 Å
Volume 104.2 Å³ per formula unit, formation energy -436 kcal/mol
Same arrangement of atoms: MgZn2Fe2O6